Relaxed crystal structures (computed, ±0.05 eV/atom)

Mg6LaCr
Space group Pmc2_1 (No. 26), 16 atoms in the conventional cell
Cell: a = 4.894 Å, b = 4.942 Å, c = 15.787 Å
La ×2; neighbours 2 Cr at 3.20 Å, 12 Mg at 3.21–4.11 Å, 4 La at 4.89–4.94 Å
Mg ×2; neighbours 10 Mg at 3.07–3.48 Å, 2 La at 3.34 Å
Mg ×2; neighbours 2 Cr at 2.99 Å, 10 Mg at 3.01–3.49 Å, 2 La at 3.78–4.11 Å
Mg ×2; neighbours 10 Mg at 2.95–3.49 Å, 2 Cr at 2.97 Å
Mg ×2; neighbours 6 Mg at 2.95–3.17 Å, 2 La at 3.21 Å, 4 Cr at 3.47–3.49 Å
Mg ×2; neighbours 10 Mg at 3.12–3.48 Å, 2 La at 3.32 Å
Mg ×2; neighbours 6 Mg at 3.17–3.39 Å, 2 Cr at 3.18–3.20 Å, 4 La at 3.48 Å
Cr ×2; neighbours 10 Mg at 2.97–3.49 Å, 2 La at 3.20 Å
Volume 190.9 Å³ per formula unit, formation energy 0.100 eV/atom

---

FePNO4F
Space group Pna2_1 (No. 33), 64 atoms in the conventional cell
Cell: a = 13.192 Å, b = 6.132 Å, c = 10.969 Å
Fe ×4; neighbours 3 O at 1.87–2.03 Å, 2 F at 1.89–1.92 Å
Fe ×4; neighbours 2 F at 1.91–1.93 Å, 4 O at 1.94–2.09 Å
P ×4; neighbours 4 O at 1.53 Å
P ×4; neighbours 3 O at 1.46 Å
N ×4; neighbours 1 O at 1.15 Å
N ×4
O ×4; neighbours 1 P at 1.48 Å, 1 Fe at 2.03 Å
O ×4; neighbours 1 P at 1.54 Å, 1 Fe at 1.87 Å
O ×4; neighbours 1 P at 1.47 Å, 1 Fe at 2.09 Å
O ×4; neighbours 1 N at 1.15 Å
O ×4; neighbours 1 P at 1.46 Å, 1 Fe at 2.07 Å
O ×4; neighbours 1 P at 1.54 Å, 1 Fe at 1.90 Å
O ×4; neighbours 1 P at 1.53 Å, 1 Fe at 1.94 Å
O ×4; neighbours 1 P at 1.53 Å, 1 Fe at 1.97 Å
F ×4; neighbours 2 Fe at 1.91 Å
F ×4; neighbours 2 Fe at 1.89–1.93 Å
Volume 110.9 Å³ per formula unit, formation energy −1.378 eV/atom

---

ZnGeN2
Space group P2_1/c (No. 14), 16 atoms in the conventional cell
Cell: a = 5.466 Å, b = 6.379 Å, c = 5.468 Å, β = 91.28 °
Zn ×4; neighbours 4 N at 1.98–2.08 Å
Ge ×4; neighbours 4 N at 1.84–1.89 Å, 1 Ge at 2.68 Å
N ×4; neighbours 2 Ge at 1.87–1.89 Å, 2 Zn at 1.98 Å
N ×4; neighbours 2 Ge at 1.84 Å, 2 Zn at 2.08 Å
Volume 47.7 Å³ per formula unit, formation energy −0.274 eV/atom